## Relaxed crystal structures (calculated, machine-learned potential, ±0.7 kcal/mol per atom)

### LiNd2O6
Space group C2/m (No. 12), 18 atoms in the conventional cell
Cell: a = 13.316 Å, b = 4.322 Å, c = 4.390 Å, β = 99.43 °
Li ×2 at 0.5000 0.5000 0.0000; neighbours 2 O at 1.83 Å
Nd ×4 at 0.3193 0.0000 0.2525; neighbours 9 O at 2.32–2.58 Å
O ×4 at 0.2478 0.5000 0.2917; neighbours 4 Nd at 2.32–2.41 Å
O ×4 at 0.0157 0.5000 0.3602; neighbours 1 O at 1.36 Å, 2 Nd at 2.55–2.58 Å
O ×4 at 0.1360 0.0000 0.9811; neighbours 1 Li at 1.83 Å, 3 Nd at 2.50–2.53 Å
Volume 124.6 Å³ per formula unit, formation energy -441 kcal/mol

### LiNdO3
Space group Pm-3m (No. 221), 5 atoms in the conventional cell
Cell: a = 3.699 Å
Li ×1 at 0.0000 0.0000 0.0000; neighbours 6 O at 1.85 Å
Nd ×1 at 0.5000 0.5000 0.5000; neighbours 12 O at 2.62 Å
O ×3 at 0.0000 0.0000 0.5000; neighbours 2 Li at 1.85 Å, 4 Nd at 2.62 Å
Volume 50.6 Å³ per formula unit, formation energy -239 kcal/mol

### LiPrNdO2
Space group Cm (No. 8), 10 atoms in the conventional cell
Cell: a = 6.211 Å, b = 3.585 Å, c = 8.944 Å, β = 103.18 °
Li ×2 at 0.8561 0.5000 0.3048; neighbours 1 O at 1.82 Å
Pr ×2 at 0.6368 0.5000 0.6399; neighbours 3 O at 2.62 Å
Nd ×2 at 0.4151 0.5000 0.9790; neighbours 6 O at 2.31–2.47 Å
O ×2 at 0.7866 0.5000 0.0956; neighbours 1 Li at 1.82 Å, 3 Nd at 2.31 Å
O ×2 at 0.5310 0.0000 0.8244; neighbours 3 Nd at 2.47 Å, 3 Pr at 2.62 Å
Volume 97.0 Å³ per formula unit, formation energy -269 kcal/mol

### LiPrNdO2
Space group R3m (No. 160), 15 atoms in the conventional cell
Cell: a = 3.464 Å, c = 26.872 Å
Li ×3 at 0.3333 0.6667 0.2621; neighbours 3 O at 2.33 Å
Pr ×3 at 0.3333 0.6667 0.1314; neighbours 3 O at 2.57 Å
Nd ×3 at 0.0000 0.0000 0.0217; neighbours 6 O at 2.39–2.40 Å
O ×3 at 0.6667 0.3333 0.0713; neighbours 3 Nd at 2.40 Å, 3 Pr at 2.57 Å
O ×3 at 0.0000 0.0000 0.3066; neighbours 3 Li at 2.33 Å, 3 Nd at 2.39 Å
Volume 93.1 Å³ per formula unit, formation energy -259 kcal/mol

### Rb2LiNd2W4O16
Space group P1 (No. 1), 25 atoms in the conventional cell
Cell: a = 7.434 Å, b = 7.612 Å, c = 7.666 Å, α = 90.17 °, β = 116.82 °, γ = 116.76 °
Rb ×1 at 0.7504 0.2055 0.7981; neighbours 13 O at 2.93–3.73 Å
Rb ×1 at 0.2475 0.8491 0.1461; neighbours 12 O at 2.67–3.63 Å
Li ×1 at 0.2460 0.6268 0.3854; neighbours 4 O at 1.79–2.12 Å
Nd ×1 at 0.7473 0.7599 0.2326; neighbours 8 O at 2.35–2.80 Å
Nd ×1 at 0.2519 0.2292 0.7715; neighbours 8 O at 2.31–2.81 Å
W ×1 at 0.7801 0.3072 0.3047; neighbours 6 O at 1.78–2.15 Å
W ×1 at 0.2784 0.2931 0.3103; neighbours 6 O at 1.79–2.10 Å
W ×1 at 0.2082 0.6864 0.7147; neighbours 6 O at 1.82–2.15 Å
W ×1 at 0.7086 0.7050 0.6914; neighbours 6 O at 1.80–2.18 Å
O ×1 at 0.4710 0.4136 0.6242; neighbours 2 W at 1.99–2.09 Å, 1 Nd at 2.35 Å, 1 Rb at 3.01 Å
O ×1 at 0.8084 0.7752 0.9569; neighbours 1 W at 1.80 Å, 1 Nd at 2.35 Å, 2 Rb at 2.67–3.64 Å
O ×1 at 0.8574 0.9286 0.6169; neighbours 1 W at 1.82 Å, 2 Nd at 2.46–2.80 Å, 1 Rb at 3.08 Å
O ×1 at 0.3522 0.6055 0.9334; neighbours 1 W at 1.82 Å, 2 Nd at 2.46–2.74 Å, 2 Rb at 3.02–3.73 Å
O ×1 at 0.5656 0.2568 0.3815; neighbours 2 W at 1.83–2.10 Å, 2 Rb at 2.83–2.96 Å
O ×1 at 0.9354 0.6282 0.7407; neighbours 2 W at 1.91–1.98 Å, 2 Rb at 2.80–3.00 Å
O ×1 at 0.6385 0.3846 0.0792; neighbours 1 W at 1.83 Å, 2 Nd at 2.46–2.69 Å, 1 Rb at 3.13 Å
O ×1 at 0.5005 0.5866 0.3639; neighbours 2 W at 1.99–2.18 Å, 1 Li at 2.12 Å, 1 Nd at 2.37 Å, 1 Rb at 3.30 Å
O ×1 at 0.3116 0.9557 0.7930; neighbours 1 W at 1.82 Å, 1 Nd at 2.31 Å, 2 Rb at 2.93–3.01 Å
O ×1 at 0.1945 0.2002 0.0556; neighbours 1 W at 1.79 Å, 1 Nd at 2.39 Å, 2 Rb at 2.91–3.01 Å
O ×1 at 0.9956 0.6316 0.4128; neighbours 1 Li at 1.98 Å, 2 W at 2.03–2.14 Å, 1 Nd at 2.37 Å, 1 Rb at 3.33 Å
O ×1 at 0.1367 0.0660 0.3820; neighbours 1 W at 1.81 Å, 2 Nd at 2.46–2.81 Å, 1 Rb at 3.04 Å
O ×1 at 0.4533 0.7594 0.6457; neighbours 1 Li at 1.79 Å, 2 W at 1.97–2.00 Å, 2 Rb at 2.94–3.63 Å
O ×1 at 0.0521 0.3643 0.2403; neighbours 1 Li at 1.80 Å, 2 W at 1.85–2.15 Å, 2 Rb at 2.94–3.52 Å
O ×1 at 0.6910 0.0492 0.2149; neighbours 1 W at 1.78 Å, 1 Nd at 2.41 Å, 2 Rb at 2.72–3.56 Å
O ×1 at 0.0233 0.3655 0.5791; neighbours 2 W at 1.93–2.15 Å, 1 Nd at 2.34 Å, 1 Rb at 3.05 Å
Volume 333.9 Å³ per formula unit, formation energy -1504 kcal/mol

### Rb2LiNd2W4O16
Space group P1 (No. 1), 25 atoms in the conventional cell
Cell: a = 7.453 Å, b = 7.519 Å, c = 7.841 Å, α = 88.52 °, β = 63.83 °, γ = 61.52 °
Rb ×1 at 0.7571 0.7923 0.1977; neighbours 13 O at 2.80–3.58 Å
Rb ×1 at 0.2439 0.2034 0.7980; neighbours 12 O at 2.83–3.68 Å
Li ×1 at 0.0630 0.0945 0.4645; neighbours 4 O at 1.79–1.90 Å
Nd ×1 at 0.7165 0.2521 0.8141; neighbours 8 O at 2.28–3.22 Å
Nd ×1 at 0.2707 0.7477 0.1969; neighbours 8 O at 2.34–3.25 Å
W ×1 at 0.7770 0.6916 0.6880; neighbours 6 O at 1.79–2.19 Å
W ×1 at 0.2737 0.6933 0.6862; neighbours 6 O at 1.79–2.23 Å
W ×1 at 0.2164 0.3193 0.3028; neighbours 6 O at 1.86–2.10 Å
W ×1 at 0.7169 0.3022 0.3150; neighbours 6 O at 1.81–2.15 Å
O ×1 at 0.4643 0.5978 0.3797; neighbours 2 W at 1.99–2.10 Å, 1 Nd at 2.37 Å, 1 Rb at 3.02 Å
O ×1 at 0.8054 0.2310 0.0603; neighbours 1 W at 1.81 Å, 1 Nd at 2.28 Å, 2 Rb at 2.90–3.57 Å
O ×1 at 0.8820 0.0580 0.3733; neighbours 1 W at 1.84 Å, 1 Li at 1.90 Å, 2 Nd at 2.44–3.22 Å, 1 Rb at 3.13 Å
O ×1 at 0.3427 0.4075 0.0802; neighbours 1 W at 1.86 Å, 2 Nd at 2.32–2.46 Å, 2 Rb at 3.24–3.58 Å
O ×1 at 0.5596 0.7565 0.6174; neighbours 2 W at 1.79–2.23 Å, 2 Rb at 2.93–3.02 Å
O ×1 at 0.9375 0.3764 0.2588; neighbours 2 W at 1.85–2.10 Å, 2 Rb at 2.88–3.18 Å
O ×1 at 0.6472 0.6058 0.9109; neighbours 1 W at 1.86 Å, 2 Nd at 2.40–2.52 Å, 2 Rb at 3.25–3.68 Å
O ×1 at 0.5319 0.4111 0.6276; neighbours 2 W at 1.95–2.15 Å, 1 Nd at 2.36 Å, 1 Rb at 3.06 Å
O ×1 at 0.3116 0.0419 0.2349; neighbours 1 Li at 1.80 Å, 1 W at 1.86 Å, 1 Nd at 2.41 Å, 1 Rb at 2.80 Å
O ×1 at 0.2019 0.7790 0.9304; neighbours 1 W at 1.79 Å, 1 Nd at 2.34 Å, 2 Rb at 2.99–3.44 Å
O ×1 at 0.9781 0.3576 0.5769; neighbours 1 Li at 1.87 Å, 2 W at 2.01–2.16 Å, 1 Nd at 2.47 Å, 1 Rb at 3.00 Å
O ×1 at 0.1127 0.9452 0.6379; neighbours 1 Li at 1.79 Å, 1 W at 1.83 Å, 2 Nd at 2.45–3.25 Å, 1 Rb at 3.05 Å
O ×1 at 0.4543 0.2500 0.3655; neighbours 2 W at 1.88–2.04 Å, 2 Rb at 2.98–3.14 Å
O ×1 at 0.0651 0.6146 0.7453; neighbours 2 W at 1.79–2.19 Å, 2 Rb at 2.83–3.13 Å
O ×1 at 0.6830 0.9509 0.7877; neighbours 1 W at 1.79 Å, 1 Nd at 2.42 Å, 2 Rb at 2.86–3.58 Å
O ×1 at 0.0234 0.6369 0.4249; neighbours 2 W at 1.94–2.08 Å, 1 Nd at 2.40 Å, 1 Rb at 3.05 Å
Volume 337.0 Å³ per formula unit, formation energy -1493 kcal/mol

### Rb2LiNd2W4O16
Space group P1 (No. 1), 25 atoms in the conventional cell
Cell: a = 7.423 Å, b = 7.587 Å, c = 7.607 Å, α = 92.17 °, β = 116.13 °, γ = 116.17 °
Rb ×1 at 0.2604 0.2207 0.7998; neighbours 13 O at 2.91–3.70 Å
Rb ×1 at 0.7814 0.7889 0.2577; neighbours 12 O at 2.72–3.69 Å
Li ×1 at 0.6323 0.9287 0.9438; neighbours 5 O at 1.89–2.42 Å
Nd ×1 at 0.2579 0.7679 0.2261; neighbours 8 O at 2.31–2.79 Å
Nd ×1 at 0.7614 0.2484 0.7611; neighbours 8 O at 2.28–2.68 Å
W ×1 at 0.2011 0.7101 0.6816; neighbours 6 O at 1.83–2.13 Å
W ×1 at 0.7093 0.6912 0.7136; neighbours 6 O at 1.83–2.13 Å
W ×1 at 0.7784 0.3001 0.3044; neighbours 6 O at 1.80–2.17 Å
W ×1 at 0.2771 0.3097 0.2999; neighbours 6 O at 1.78–2.21 Å
O ×1 at 0.5229 0.3692 0.5762; neighbours 2 W at 1.94–2.13 Å, 1 Nd at 2.30 Å, 1 Rb at 3.01 Å
O ×1 at 0.1959 0.0523 0.2030; neighbours 1 W at 1.78 Å, 1 Nd at 2.39 Å, 2 Rb at 3.07–3.51 Å
O ×1 at 0.1448 0.3902 0.0755; neighbours 1 W at 1.84 Å, 2 Nd at 2.47–2.65 Å, 1 Rb at 3.02 Å
O ×1 at 0.6447 0.0759 0.3846; neighbours 1 W at 1.84 Å, 2 Nd at 2.45–2.68 Å, 1 Rb at 3.06 Å
O ×1 at 0.4553 0.6420 0.7593; neighbours 2 W at 1.95–2.02 Å, 1 Li at 2.01 Å, 2 Rb at 2.96–3.27 Å
O ×1 at 0.0616 0.2435 0.3739; neighbours 2 W at 1.80–2.17 Å, 2 Rb at 2.96 Å
O ×1 at 0.3634 0.9327 0.6163; neighbours 1 W at 1.83 Å, 1 Li at 2.42 Å, 2 Nd at 2.52–2.79 Å, 2 Rb at 3.08–3.54 Å
O ×1 at 0.4853 0.6328 0.4228; neighbours 2 W at 1.97–2.12 Å, 1 Nd at 2.36 Å, 1 Rb at 2.84 Å
O ×1 at 0.6963 0.1938 0.0461; neighbours 1 W at 1.81 Å, 1 Li at 1.89 Å, 1 Nd at 2.43 Å, 2 Rb at 3.05–3.69 Å
O ×1 at 0.8130 0.9639 0.8032; neighbours 1 W at 1.83 Å, 1 Li at 2.00 Å, 1 Nd at 2.36 Å, 1 Rb at 3.03 Å
O ×1 at 0.0204 0.5770 0.3594; neighbours 2 W at 1.94–2.13 Å, 1 Nd at 2.38 Å, 1 Rb at 2.78 Å
O ×1 at 0.8569 0.6081 0.9290; neighbours 1 W at 1.84 Å, 2 Nd at 2.47–2.61 Å, 2 Rb at 3.18–3.70 Å
O ×1 at 0.5638 0.3744 0.2416; neighbours 2 W at 1.80–2.21 Å, 2 Rb at 2.80–2.91 Å
O ×1 at 0.9500 0.7568 0.6454; neighbours 2 W at 1.94 Å, 2 Rb at 2.72–3.04 Å
O ×1 at 0.3349 0.7944 0.9620; neighbours 1 W at 1.85 Å, 1 Li at 2.06 Å, 1 Nd at 2.31 Å, 2 Rb at 3.10–3.68 Å
O ×1 at 0.9813 0.4188 0.6222; neighbours 2 W at 1.96–2.09 Å, 1 Nd at 2.28 Å, 1 Rb at 2.97 Å
Volume 330.6 Å³ per formula unit, formation energy -1506 kcal/mol

### Rb2LiNd2W4O16
Space group P1 (No. 1), 25 atoms in the conventional cell
Cell: a = 7.498 Å, b = 7.680 Å, c = 7.707 Å, α = 88.76 °, β = 62.23 °, γ = 62.01 °
Rb ×1 at 0.2539 0.7915 0.1994; neighbours 12 O at 2.78–3.59 Å
Rb ×1 at 0.7487 0.2063 0.7897; neighbours 13 O at 2.84–3.71 Å
Li ×1 at 0.2389 0.5181 0.4835; neighbours 6 O at 1.77–2.47 Å
Nd ×1 at 0.2526 0.2253 0.7725; neighbours 8 O at 2.29–2.86 Å
Nd ×1 at 0.7534 0.7631 0.2330; neighbours 8 O at 2.34–2.80 Å
W ×1 at 0.1791 0.2810 0.3141; neighbours 6 O at 1.77–2.31 Å
W ×1 at 0.6934 0.3093 0.2853; neighbours 6 O at 1.77–2.18 Å
W ×1 at 0.7836 0.7108 0.7016; neighbours 6 O at 1.79–2.25 Å
W ×1 at 0.2939 0.6964 0.7162; neighbours 6 O at 1.81–2.22 Å
O ×1 at 0.5163 0.6329 0.4205; neighbours 2 W at 1.99–2.18 Å, 1 Nd at 2.34 Å, 1 Li at 2.47 Å, 1 Rb at 3.01 Å
O ×1 at 0.1796 0.9656 0.7885; neighbours 1 W at 1.81 Å, 1 Nd at 2.29 Å, 2 Rb at 2.87–3.59 Å
O ×1 at 0.1493 0.6106 0.9320; neighbours 1 W at 1.82 Å, 2 Nd at 2.45–2.83 Å, 2 Rb at 3.07–3.67 Å
O ×1 at 0.6437 0.9283 0.6138; neighbours 1 W at 1.82 Å, 2 Nd at 2.41–2.80 Å, 1 Rb at 3.12 Å
O ×1 at 0.4620 0.3653 0.2287; neighbours 1 Li at 1.80 Å, 2 W at 1.84–2.31 Å, 2 Rb at 2.92–2.95 Å
O ×1 at 0.0411 0.7639 0.6506; neighbours 1 Li at 1.77 Å, 2 W at 2.02 Å, 2 Rb at 2.91–3.13 Å
O ×1 at 0.3665 0.0709 0.3783; neighbours 1 W at 1.82 Å, 2 Nd at 2.43–2.86 Å, 1 Rb at 3.18 Å
O ×1 at 0.4699 0.3695 0.5719; neighbours 2 W at 1.94–2.22 Å, 1 Li at 1.99 Å, 1 Nd at 2.35 Å, 1 Rb at 3.08 Å
O ×1 at 0.6791 0.7775 0.9662; neighbours 1 W at 1.79 Å, 1 Nd at 2.36 Å, 2 Rb at 2.78–3.71 Å
O ×1 at 0.8279 0.0408 0.2155; neighbours 1 W at 1.77 Å, 1 Nd at 2.43 Å, 2 Rb at 2.79–3.70 Å
O ×1 at 0.0333 0.4185 0.6284; neighbours 1 Li at 1.92 Å, 2 W at 2.00–2.18 Å, 1 Nd at 2.34 Å, 1 Rb at 3.08 Å
O ×1 at 0.8722 0.3820 0.0785; neighbours 1 W at 1.82 Å, 2 Nd at 2.40–2.74 Å, 1 Rb at 3.29 Å
O ×1 at 0.5562 0.6356 0.7529; neighbours 2 W at 1.92–1.95 Å, 2 Rb at 2.96–2.98 Å
O ×1 at 0.9383 0.2416 0.3837; neighbours 2 W at 1.80–2.15 Å, 2 Rb at 2.84–2.99 Å
O ×1 at 0.3202 0.2047 0.0471; neighbours 1 W at 1.77 Å, 1 Nd at 2.38 Å, 2 Rb at 2.89–3.53 Å
O ×1 at 0.9969 0.5738 0.3646; neighbours 2 W at 1.93–2.25 Å, 1 Li at 2.26 Å, 1 Nd at 2.38 Å, 1 Rb at 2.96 Å
Volume 335.6 Å³ per formula unit, formation energy -1499 kcal/mol

---

## Relaxed crystal structure

### LiNd2RuO6
Space group P2_1/c (No. 14), 20 atoms in the conventional cell
Cell: a = 5.371 Å, b = 5.707 Å, c = 9.292 Å, β = 124.83 °
Li ×2 at 0.5000 0.5000 0.0000
Nd ×4 at 0.7338 0.0690 0.2492
Ru ×2 at 0.0000 0.5000 0.5000
O ×4 at 0.6563 0.3145 0.4531
O ×4 at 0.8495 0.4703 0.2548
O ×4 at 0.7673 0.7894 0.4489
Volume 116.9 Å³ per formula unit, formation energy -615 kcal/mol